## Crystal structures (calculated, ±3 kJ/mol per atom)

### Rb2NaDyCl6
Space group Fm-3m (No. 225), 40 atoms in the conventional cell
Cell: a = 10.549 Å
Rb ×8 at 0.2500 0.2500 0.7500
Na ×4 at 0.5000 0.5000 0.5000
Dy ×4 at 0.5000 0.0000 0.5000
Cl ×24 at 0.2470 0.5000 0.5000
Volume 293.5 Å³ per formula unit, formation energy -2345 kJ/mol

### K3NaFeCl6
Space group R-3c (No. 167), 66 atoms in the conventional cell
Cell: a = 11.877 Å, c = 13.677 Å
K ×18 at 0.0000 0.3772 0.2500
Na ×6 at 0.6667 0.3333 0.0833
Fe ×6 at 0.6667 0.3333 0.3333
Cl ×36 at 0.4857 0.3060 0.2252
Volume 278.5 Å³ per formula unit, formation energy -2098 kJ/mol


## Crystal structures (±0.05 eV/atom)

### Li4UF8
Space group Pnma (No. 62), 52 atoms in the conventional cell
Cell: a = 9.667 Å, b = 10.014 Å, c = 5.746 Å
Li ×8 at 0.0998 0.5809 0.1280; neighbours 6 F at 1.91–2.28 Å
Li ×8 at 0.1280 0.5529 0.6220; neighbours 6 F at 1.96–2.07 Å
U ×4 at 0.6357 0.2500 0.1309; neighbours 9 F at 2.20–3.11 Å
F ×8 at 0.5187 0.3869 0.8876; neighbours 3 Li at 1.91–2.05 Å, 1 U at 2.26 Å
F ×8 at 0.2403 0.0326 0.3780; neighbours 4 Li at 1.96–2.28 Å, 1 U at 2.40 Å
F ×4 at 0.3137 0.2500 0.1278; neighbours 2 Li at 2.05 Å, 2 U at 2.21–3.11 Å
F ×4 at 0.3021 0.2500 0.6294; neighbours 2 Li at 1.94 Å, 1 U at 2.20 Å
F ×8 at 0.4813 0.6082 0.6349; neighbours 3 Li at 1.92–2.07 Å, 1 U at 2.26 Å
Volume 139.1 Å³ per formula unit, formation energy -3.507 eV/atom

---

### LiZnSb4O8
Space group P1 (No. 1), 14 atoms in the conventional cell
Cell: a = 3.366 Å, b = 6.999 Å, c = 8.935 Å, α = 111.17 °, β = 99.62 °, γ = 90.30 °
Li ×1 at 0.5573 0.0502 0.1540; neighbours 3 O at 1.90–2.23 Å
Zn ×1 at 0.3291 0.0715 0.8275; neighbours 5 O at 1.96–2.21 Å
Sb ×1 at 0.2534 0.2599 0.5032; neighbours 4 O at 2.02–2.38 Å
Sb ×1 at 0.8398 0.6542 0.8559; neighbours 3 O at 1.97–2.07 Å
Sb ×1 at 0.9709 0.3905 0.1050; neighbours 6 O at 2.07–2.20 Å
Sb ×1 at 0.5892 0.8012 0.4397; neighbours 4 O at 1.99–2.25 Å
O ×1 at 0.0520 0.7006 0.2768; neighbours 3 Sb at 2.06–2.25 Å
O ×1 at 0.5165 0.3405 0.2263; neighbours 1 Li at 1.91 Å, 2 Sb at 2.07–2.11 Å
O ×1 at 0.2984 0.7381 0.7596; neighbours 2 Sb at 2.06 Å, 1 Zn at 2.19 Å
O ×1 at 0.7648 0.3864 0.6727; neighbours 3 Sb at 1.97–2.38 Å
O ×1 at 0.5978 0.0359 0.3640; neighbours 1 Li at 1.90 Å, 2 Sb at 1.99–2.11 Å
O ×1 at 0.8887 0.0746 0.9653; neighbours 2 Zn at 2.07 Å, 1 Sb at 2.10 Å, 1 Li at 2.23 Å
O ×1 at 0.2398 0.0377 0.5964; neighbours 1 Zn at 1.96 Å, 2 Sb at 2.02–2.23 Å
O ×1 at 0.3909 0.4076 0.9573; neighbours 2 Sb at 2.12–2.20 Å, 1 Zn at 2.21 Å
Volume 193.0 Å³ per formula unit, formation energy -1.444 eV/atom

---

### Fe4As2O11
Space group P-1 (No. 2), 17 atoms in the conventional cell
Cell: a = 5.019 Å, b = 6.448 Å, c = 6.565 Å, α = 108.73 °, β = 106.23 °, γ = 98.35 °
Fe ×2 at 0.0992 0.7547 0.0301; neighbours 6 O at 1.78–2.20 Å
Fe ×2 at 0.6556 0.6263 0.2517; neighbours 6 O at 1.91–2.07 Å
As ×2 at 0.3369 0.8165 0.6082; neighbours 4 O at 1.66–1.69 Å
O ×2 at 0.7381 0.5288 0.9538; neighbours 4 Fe at 1.95–2.13 Å
O ×1 at 0.0000 0.0000 0.0000; neighbours 2 Fe at 1.78 Å
O ×2 at 0.9243 0.2055 0.6310; neighbours 1 As at 1.69 Å, 2 Fe at 2.03–2.20 Å
O ×2 at 0.3921 0.2751 0.4560; neighbours 1 As at 1.66 Å, 1 Fe at 1.91 Å
O ×2 at 0.2100 0.6559 0.7369; neighbours 1 As at 1.69 Å, 2 Fe at 2.05–2.08 Å
O ×2 at 0.4630 0.0915 0.7905; neighbours 1 As at 1.69 Å, 2 Fe at 2.07–2.09 Å
Volume 186.6 Å³ per formula unit, formation energy -1.623 eV/atom

---

### Mg6YVO8
Space group P4/mmm (No. 123), 16 atoms in the conventional cell
Cell: a = 4.336 Å, c = 8.641 Å
Y ×1 at 0.0000 0.0000 0.0000; neighbours 6 O at 2.17–2.28 Å
Mg ×1 at 0.0000 0.0000 0.5000; neighbours 6 O at 2.04–2.17 Å
Mg ×1 at 0.5000 0.5000 0.5000; neighbours 6 O at 2.08–2.17 Å
Mg ×4 at 0.0000 0.5000 0.2609; neighbours 6 O at 2.07–2.25 Å
V ×1 at 0.5000 0.5000 0.0000; neighbours 6 O at 2.17–2.24 Å
O ×2 at 0.0000 0.0000 0.2642; neighbours 5 Mg at 2.04–2.17 Å, 1 Y at 2.28 Å
O ×2 at 0.5000 0.5000 0.2597; neighbours 5 Mg at 2.08–2.17 Å, 1 V at 2.24 Å
O ×2 at 0.0000 0.5000 0.0000; neighbours 2 V at 2.17 Å, 2 Y at 2.17 Å, 2 Mg at 2.25 Å
O ×2 at 0.0000 0.5000 0.5000; neighbours 6 Mg at 2.07–2.17 Å
Volume 162.5 Å³ per formula unit, formation energy -2.854 eV/atom

---

### MgTiH6O2F6
Space group P1 (No. 1), 16 atoms in the conventional cell
Cell: a = 5.621 Å, b = 5.705 Å, c = 5.813 Å, α = 87.37 °, β = 61.46 °, γ = 83.88 °
Mg ×1 at 0.4177 0.2392 0.2619; neighbours 4 F at 1.89–1.94 Å, 1 O at 2.08 Å
Ti ×1 at 0.0215 0.9995 0.9701; neighbours 6 F at 2.00–2.26 Å
H ×1 at 0.4524 0.6974 0.2617; neighbours 1 O at 0.99 Å
H ×1 at 0.2746 0.6267 0.5604; neighbours 1 O at 1.03 Å
H ×1 at 0.8690 0.3023 0.4411; neighbours 1 O at 1.00 Å
H ×1 at 0.0688 0.7147 0.3567; neighbours 1 F at 0.98 Å
H ×1 at 0.5413 0.2854 0.6404; neighbours 1 O at 1.00 Å
H ×1 at 0.7382 0.3588 0.7648; neighbours 1 O at 1.03 Å
O ×1 at 0.3126 0.5926 0.3730; neighbours 2 H at 0.99–1.03 Å, 1 Mg at 2.08 Å
O ×1 at 0.7048 0.3644 0.6056; neighbours 3 H at 1.00–1.03 Å
F ×1 at 0.9150 0.8061 0.3508; neighbours 1 H at 0.98 Å, 1 Ti at 2.26 Å
F ×1 at 0.6062 0.9337 0.1181; neighbours 1 Mg at 1.94 Å, 1 Ti at 2.14 Å
F ×1 at 0.7620 0.3333 0.9943; neighbours 1 Mg at 1.93 Å, 1 Ti at 2.24 Å
F ×1 at 0.2125 0.6843 0.8174; neighbours 1 Ti at 2.00 Å
F ×1 at 0.1209 0.2225 0.1977; neighbours 1 Mg at 1.89 Å, 1 Ti at 2.17 Å
F ×1 at 0.3157 0.1620 0.6193; neighbours 1 Mg at 1.92 Å, 1 Ti at 2.16 Å
Volume 162.8 Å³ per formula unit, formation energy -2.059 eV/atom

---

### CeDyC4
Space group P4/mmm (No. 123), 6 atoms in the conventional cell
Cell: a = 3.739 Å, c = 6.298 Å
Ce ×1 at 0.5000 0.5000 0.0000; neighbours 10 C at 2.51–2.72 Å, 4 Ce at 3.74 Å, 8 Dy at 4.11 Å
Dy ×1 at 0.0000 0.0000 0.5000; neighbours 10 C at 2.50–2.72 Å, 4 Dy at 3.74 Å, 8 Ce at 4.11 Å
C ×2 at 0.5000 0.5000 0.6021; neighbours 1 C at 1.29 Å, 1 Ce at 2.51 Å, 4 Dy at 2.72 Å
C ×2 at 0.0000 0.0000 0.1036; neighbours 1 C at 1.30 Å, 1 Dy at 2.50 Å, 4 Ce at 2.72 Å
Volume 88.0 Å³ per formula unit, formation energy -0.307 eV/atom

---

### ZnTl3
Space group Pm-3m (No. 221), 4 atoms in the conventional cell
Cell: a = 4.629 Å
Tl ×3 at 0.5000 0.0000 0.5000; neighbours 8 Tl at 3.27 Å, 4 Zn at 3.27 Å
Zn ×1 at 0.0000 0.0000 0.0000; neighbours 12 Tl at 3.27 Å
Volume 99.2 Å³ per formula unit, formation energy 0.130 eV/atom

---

### La3SiI3
Space group I4_132 (No. 214), 56 atoms in the conventional cell
Cell: a = 12.534 Å
La ×24 at 0.1250 0.1107 0.3607; neighbours 2 Si at 2.96 Å, 4 I at 3.29–3.33 Å
Si ×8 at 0.1250 0.1250 0.1250; neighbours 6 La at 2.96 Å
I ×24 at 0.6250 0.1144 0.1356; neighbours 4 La at 3.29–3.33 Å
Volume 246.2 Å³ per formula unit, formation energy -1.407 eV/atom